Relaxed crystal structure (calculated, ±0.15 kcal/mol per atom)

### Ga
Space group Cmce (No. 64), 8 atoms in the conventional cell
Cell: a = 4.493 Å, b = 7.634 Å, c = 4.498 Å
Ga ×8 at 0.5000 0.3448 0.9189; neighbours 7 Ga at 2.48–2.77 Å
Volume 19.3 Å³ per formula unit, formation energy 0 kcal/mol

* * *

Relaxed crystal structures (±0.05 eV per atom)

### Na4Ga4Si19
Space group P1 (No. 1), 54 atoms in the conventional cell
Cell: a = 10.311 Å, b = 10.333 Å, c = 10.338 Å, α = 89.96 °, β = 89.85 °, γ = 89.81 °
Na ×1 at 0.0062 0.0095 0.9910
Na ×1 at 0.7501 0.4783 0.0052
Na ×1 at 0.2457 0.4787 0.0109
Na ×1 at 0.9905 0.7458 0.5197
Na ×1 at 0.0021 0.2528 0.5079
Na ×1 at 0.4836 0.0171 0.7612
Na ×1 at 0.4818 0.0001 0.2418
Na ×1 at 0.5058 0.4987 0.4940
Ga ×1 at 0.2544 0.9990 0.4985
Ga ×1 at 0.0003 0.5011 0.2494
Ga ×1 at 0.4998 0.7492 0.0001
Ga ×1 at 0.8828 0.0002 0.6874
Ga ×1 at 0.0016 0.3107 0.8828
Ga ×1 at 0.3095 0.1179 0.0020
Ga ×1 at 0.4988 0.3843 0.1907
Ga ×1 at 0.8112 0.5005 0.6165
Si ×1 at 0.7456 0.9992 0.4936
Si ×1 at 0.0064 0.5063 0.7504
Si ×1 at 0.5049 0.2516 0.9960
Si ×1 at 0.8134 0.8161 0.8174
Si ×1 at 0.1871 0.1823 0.8109
Si ×1 at 0.8183 0.1839 0.1853
Si ×1 at 0.1817 0.8154 0.1824
Si ×1 at 0.3169 0.3147 0.6808
Si ×1 at 0.6827 0.6860 0.6865
Si ×1 at 0.6876 0.3171 0.3160
Si ×1 at 0.3173 0.6848 0.3174
Si ×1 at 0.1801 0.1821 0.1916
Si ×1 at 0.8157 0.8152 0.1802
Si ×1 at 0.1856 0.8186 0.8158
Si ×1 at 0.8136 0.1853 0.8155
Si ×1 at 0.6841 0.6838 0.3152
Si ×1 at 0.3103 0.3183 0.3187
Si ×1 at 0.3202 0.6850 0.6850
Si ×1 at 0.6841 0.3118 0.6822
Si ×1 at 0.1209 0.0002 0.6915
Si ×1 at 0.8791 0.9970 0.3039
Si ×1 at 0.1130 0.9965 0.3072
Si ×1 at 0.0006 0.6971 0.8794
Si ×1 at 0.0003 0.6949 0.1119
Si ×1 at 0.0013 0.3046 0.1201
Si ×1 at 0.6939 0.8869 0.9998
Si ×1 at 0.6960 0.1204 0.0000
Si ×1 at 0.3043 0.8806 0.0003
Si ×1 at 0.5008 0.3794 0.8027
Si ×1 at 0.5012 0.6132 0.8057
Si ×1 at 0.5004 0.6205 0.1957
Si ×1 at 0.1975 0.5034 0.6201
Si ×1 at 0.1941 0.5039 0.3876
Si ×1 at 0.8058 0.5010 0.3809
Si ×1 at 0.3859 0.1961 0.4963
Si ×1 at 0.6187 0.1936 0.4967
Si ×1 at 0.3875 0.8037 0.4999
Si ×1 at 0.6191 0.8058 0.5001
Volume 550.8 Å³ per formula unit, formation energy -0.41 eV per formula unit

### NaGaTe2
Space group I-42d (No. 122), 16 atoms in the conventional cell
Cell: a = 7.130 Å, c = 10.254 Å
Na ×4 at 0.5000 0.5000 0.0000
Ga ×4 at 0.0000 0.0000 0.0000
Te ×8 at 0.2500 0.1969 0.8750
Volume 130.3 Å³ per formula unit, formation energy -2.81 eV per formula unit

### NaGa3Te5
Space group R32 (No. 155), 108 atoms in the conventional cell
Cell: a = 14.539 Å, c = 17.688 Å
Na ×9 at 0.3333 0.4103 0.6667
Na ×3 at 0.0000 0.0000 0.5000
Ga ×18 at 0.1137 0.9242 0.7629
Ga ×18 at 0.7483 0.6715 0.4186
Te ×9 at 0.1623 0.4957 0.6667
Te ×6 at 0.0000 0.0000 0.1709
Te ×9 at 0.0000 0.5799 0.5000
Te ×18 at 0.0602 0.8703 0.6218
Te ×18 at 0.6330 0.7664 0.4368
Volume 269.8 Å³ per formula unit, formation energy -5.25 eV per formula unit

### NaGaTe2
Space group I4/mcm (No. 140), 16 atoms in the conventional cell
Cell: a = 8.093 Å, c = 6.795 Å
Na ×4 at 0.5000 0.5000 0.7500
Ga ×4 at 0.5000 0.0000 0.2500
Te ×8 at 0.6762 0.1762 0.5000
Volume 111.3 Å³ per formula unit, formation energy -2.91 eV per formula unit

### Nb3Ga
Space group Pm-3n (No. 223), 8 atoms in the conventional cell
Cell: a = 5.147 Å
Nb ×6 at 0.2500 0.0000 0.5000
Ga ×2 at 0.0000 0.0000 0.0000
Volume 68.2 Å³ per formula unit, formation energy -0.90 eV per formula unit

### Nb3Ga2
Space group P4/mbm (No. 127), 10 atoms in the conventional cell
Cell: a = 6.901 Å, c = 3.497 Å
Nb ×2 at 0.5000 0.5000 0.0000
Nb ×4 at 0.6753 0.1753 0.5000
Ga ×4 at 0.8739 0.3739 0.0000
Volume 83.3 Å³ per formula unit, formation energy -2.23 eV per formula unit

* * *

Isostructural J5Ga3, J = Nd, Sm, Tb and Dy, I4/mcm (No. 140) (±5 kJ/mol per atom)

| compound | a (Å) | c (Å) | volume per formula unit (Å³) | J–Ga distance (Å) | formation energy from the elements (kJ/mol) |
| --- | --- | --- | --- | --- | --- |
| Nd5Ga3 | 7.921 | 13.638 | 213.9 | 3.11 | −413 |
| Sm5Ga3 | 7.756 | 13.995 | 210.5 | 3.09 | −428 |
| Tb5Ga3 | 7.605 | 14.063 | 203.3 | 3.02 | −436 |
| Dy5Ga3 | 7.564 | 13.977 | 199.9 | 3.00 | −446 |

* * *

Relaxed crystal structures (±0.05 eV per atom)

### Zr5GaSn3
Space group P6_3/mcm (No. 193), 18 atoms in the conventional cell
Cell: a = 8.619 Å, c = 5.855 Å
Zr ×6; neighbours 2 Ga at 2.72 Å, 5 Sn at 2.96–3.11 Å, 10 Zr at 3.52–3.98 Å
Zr ×4; neighbours 8 Zr at 2.93–3.52 Å, 6 Sn at 3.04 Å
Ga ×2; neighbours 6 Zr at 2.72 Å, 2 Ga at 2.93 Å
Sn ×6; neighbours 9 Zr at 2.96–3.11 Å
Volume 188.3 Å³ per formula unit, formation energy -7.01 eV per formula unit

---

### SrGa4
Space group I4/mmm (No. 139), 10 atoms in the conventional cell
Cell: a = 4.414 Å, c = 10.705 Å
Sr ×2; neighbours 16 Ga at 3.36–3.47 Å, 4 Sr at 4.41 Å
Ga ×4; neighbours 5 Ga at 2.50–2.63 Å, 4 Sr at 3.36 Å
Ga ×4; neighbours 4 Ga at 2.63 Å, 4 Sr at 3.47 Å
Volume 104.3 Å³ per formula unit, formation energy -2.34 eV per formula unit

---

### SrGa
Space group P2_13 (No. 198), 64 atoms in the conventional cell
Cell: a = 12.446 Å
Sr ×12; neighbours 6 Ga at 3.25–3.63 Å, 9 Sr at 3.91–4.34 Å
Sr ×12; neighbours 7 Ga at 3.27–3.50 Å, 9 Sr at 4.02–4.33 Å
Sr ×4; neighbours 6 Ga at 3.32–3.35 Å, 9 Sr at 3.91–4.15 Å
Sr ×4; neighbours 7 Ga at 3.08–3.50 Å, 9 Sr at 4.08–4.34 Å
Ga ×12; neighbours 3 Ga at 2.71 Å, 6 Sr at 3.25–3.50 Å
Ga ×12; neighbours 2 Ga at 2.84 Å, 7 Sr at 3.25–3.63 Å
Ga ×4; neighbours 3 Ga at 2.71 Å, 6 Sr at 3.33–3.36 Å
Ga ×4; neighbours 7 Sr at 3.08–3.45 Å
Volume 60.2 Å³ per formula unit, formation energy -0.84 eV per formula unit

* * *

ReGa
Space group P-6m2 (No. 187), 2 atoms in the conventional cell
Cell: a = 2.840 Å, c = 4.170 Å
Ga ×1; neighbours 6 Re at 2.65 Å, 6 Ga at 2.84 Å
Re ×1; neighbours 6 Ga at 2.65 Å, 6 Re at 2.84 Å
Volume 29.1 Å³ per formula unit, formation energy 0.17 eV per formula unit
Same arrangement of atoms: TcCo, IrZn, VGa, ReFe

ReGa3
Space group Cmmm (No. 65), 32 atoms in the conventional cell
Cell: a = 9.136 Å, b = 9.172 Å, c = 7.026 Å
Ga ×4; neighbours 2 Re at 2.52 Å, 8 Ga at 2.98–3.05 Å
Ga ×4; neighbours 2 Re at 2.45 Å, 8 Ga at 2.95–2.99 Å
Ga ×8; neighbours 3 Re at 2.60–2.65 Å, 5 Ga at 2.95–3.05 Å
Ga ×8; neighbours 3 Re at 2.42–2.63 Å, 5 Ga at 2.98–3.03 Å
Re ×4; neighbours 1 Re at 2.49 Å, 8 Ga at 2.52–2.63 Å
Re ×4; neighbours 8 Ga at 2.42–2.65 Å, 1 Re at 2.82 Å
Volume 73.6 Å³ per formula unit, formation energy -0.43 eV per formula unit

Rh2Ga9
Space group P2_1/c (No. 14), 22 atoms in the conventional cell
Cell: a = 6.369 Å, b = 6.352 Å, c = 8.777 Å, β = 93.64 °
Ga ×2; neighbours 2 Rh at 2.43 Å, 8 Ga at 2.74–2.86 Å
Ga ×4; neighbours 2 Rh at 2.52–2.55 Å, 7 Ga at 2.70–3.00 Å
Ga ×4; neighbours 2 Rh at 2.53–2.55 Å, 6 Ga at 2.70–2.92 Å
Ga ×4; neighbours 2 Rh at 2.62 Å, 10 Ga at 2.75–3.00 Å
Ga ×4; neighbours 2 Rh at 2.55 Å, 7 Ga at 2.71–3.00 Å
Rh ×4; neighbours 9 Ga at 2.43–2.62 Å
Volume 177.2 Å³ per formula unit, formation energy -4.42 eV per formula unit

* * *

Relaxed crystal structures (±0.05 eV/atom)

Y4PdGa12
Space group Im-3m (No. 229), 34 atoms in the conventional cell
Cell: a = 8.541 Å
Y ×8 at 0.2500 0.7500 0.2500
Ga ×12 at 0.0000 0.5000 0.2500
Ga ×12 at 0.0000 0.0000 0.2955
Pd ×2 at 0.0000 0.0000 0.0000
Volume 311.5 Å³ per formula unit, formation energy −0.685 eV/atom

YbPd7Ga4
Space group Pm-3m (No. 221), 36 atoms in the conventional cell
Cell: a = 8.410 Å
Yb ×3 at 0.0000 0.5000 0.5000
Ga ×12 at 0.0000 0.2402 0.2402
Pd ×12 at 0.5000 0.1565 0.1565
Pd ×1 at 0.0000 0.0000 0.0000
Pd ×8 at 0.3434 0.3434 0.3434
Volume 198.2 Å³ per formula unit, formation energy −0.381 eV/atom

PmGa3
Space group P6_3/mmc (No. 194), 8 atoms in the conventional cell
Cell: a = 6.353 Å, c = 4.489 Å
Pm ×2 at 0.3333 0.6667 0.7500
Ga ×6 at 0.1455 0.2911 0.2500
Volume 78.5 Å³ per formula unit, formation energy −0.671 eV/atom

Pm3Ga
Space group Pm-3m (No. 221), 4 atoms in the conventional cell
Cell: a = 4.729 Å
Pm ×3 at 0.0000 0.5000 0.5000
Ga ×1 at 0.0000 0.0000 0.0000
Volume 105.8 Å³ per formula unit, formation energy −0.323 eV/atom